Relaxed crystal structures (computed, ±0.7 kcal/mol per atom)

EuB4O7
Space group Pmn2_1 (No. 31), 24 atoms in the conventional cell
Cell: a = 10.672 Å, b = 4.408 Å, c = 4.214 Å
Eu ×2 at 0.5000 0.2107 0.4983
B ×4 at 0.7490 0.8218 0.5079
B ×4 at 0.8783 0.3257 0.5312
O ×4 at 0.8593 0.6437 0.4588
O ×4 at 0.3649 0.7251 0.3691
O ×4 at 0.2771 0.8673 0.8651
O ×2 at 0.5000 0.7753 0.9246
Volume 99.1 Å³ per formula unit, formation energy -818 kcal/mol

---

Eu3BSi2O10
Space group Pbca (No. 61), 128 atoms in the conventional cell
Cell: a = 6.966 Å, b = 22.755 Å, c = 9.620 Å
Eu ×8 at 0.8200 0.6645 0.3652
Eu ×8 at 0.0921 0.6820 0.7686
Eu ×8 at 0.8633 0.5721 0.0102
Si ×8 at 0.8577 0.5785 0.6214
Si ×8 at 0.8128 0.7209 0.0613
B ×8 at 0.6615 0.5284 0.2568
O ×8 at 0.8683 0.7890 0.0981
O ×8 at 0.8540 0.6098 0.7746
O ×8 at 0.7948 0.7783 0.3927
O ×8 at 0.6628 0.4931 0.1351
O ×8 at 0.5802 0.5086 0.3740
O ×8 at 0.6712 0.6072 0.5471
O ×8 at 0.6226 0.7115 0.1564
O ×8 at 0.9633 0.6713 0.1101
O ×8 at 0.7474 0.5816 0.2405
O ×8 at 0.0405 0.6010 0.5339
Volume 190.6 Å³ per formula unit, formation energy -1240 kcal/mol

---

ZnEuB5O10
Space group P2_1/c (No. 14), 68 atoms in the conventional cell
Cell: a = 8.589 Å, b = 7.578 Å, c = 12.342 Å, β = 130.76 °
Eu ×4 at 0.4469 0.6825 0.7626
Zn ×4 at 0.9817 0.5892 0.3744
B ×4 at 0.5891 0.8260 0.6066
B ×4 at 0.6526 0.5994 0.4972
B ×4 at 0.8439 0.5767 0.7600
B ×4 at 0.9808 0.3121 0.9134
B ×4 at 0.2246 0.5317 0.9454
O ×4 at 0.4087 0.8935 0.5829
O ×4 at 0.7332 0.9728 0.6484
O ×4 at 0.5249 0.7273 0.4822
O ×4 at 0.6164 0.5500 0.3783
O ×4 at 0.8122 0.5340 0.6291
O ×4 at 0.6978 0.7094 0.7321
O ×4 at 0.8164 0.4116 0.8063
O ×4 at 0.9269 0.1507 0.9300
O ×4 at 0.1764 0.3727 0.9910
O ×4 at 0.0494 0.6502 0.8666
Volume 152.1 Å³ per formula unit, formation energy -1101 kcal/mol